# Crystal structures (computed, ±1.2 kcal/mol per atom)

Ca3Be2H10P4O20
Space group P2_1/c (No. 14), 78 atoms in the conventional cell
Cell: a = 7.028 Å, b = 14.964 Å, c = 7.297 Å, β = 96.31 °
Ca ×2 at 0.5000 0.0000 0.0000
Ca ×4 at 0.5453 0.3034 0.8600
Be ×4 at 0.0521 0.2904 0.8721
P ×4 at 0.1482 0.8486 0.9766
P ×4 at 0.7340 0.6516 0.7910
H ×4 at 0.7676 0.4769 0.8711
H ×4 at 0.1275 0.5846 0.9785
H ×4 at 0.0264 0.0617 0.8757
H ×4 at 0.7750 0.9165 0.7802
H ×4 at 0.6694 0.9830 0.6450
O ×4 at 0.7461 0.4368 0.9726
O ×4 at 0.8897 0.6462 0.9549
O ×4 at 0.8580 0.2377 0.9109
O ×4 at 0.8907 0.0698 0.8975
O ×4 at 0.5360 0.6722 0.8467
O ×4 at 0.3510 0.8594 0.9273
O ×4 at 0.2293 0.2279 0.8436
O ×4 at 0.9966 0.8518 0.8116
O ×4 at 0.2569 0.0620 0.8105
O ×4 at 0.6460 0.9372 0.7362
Volume 381.4 Å³ per formula unit, formation energy -2102 kcal/mol

Ca2BeLaO5
Space group Pnma (No. 62), 36 atoms in the conventional cell
Cell: a = 9.038 Å, b = 7.359 Å, c = 6.610 Å
Ca ×8 at 0.1714 0.5268 0.0994
La ×4 at 0.0268 0.7500 0.5903
Be ×4 at 0.4032 0.7500 0.3119
O ×4 at 0.2355 0.7500 0.3848
O ×4 at 0.2488 0.7500 0.8542
O ×8 at 0.4396 0.5634 0.1966
O ×4 at 0.5009 0.7500 0.5351
Volume 109.9 Å³ per formula unit, formation energy -636 kcal/mol

CaBeLa2O5
Space group Pna2_1 (No. 33), 36 atoms in the conventional cell
Cell: a = 9.569 Å, b = 6.561 Å, c = 7.264 Å
Ca ×4 at 0.6773 0.5775 0.9804
La ×4 at 0.5246 0.0980 0.7460
La ×4 at 0.1705 0.9261 0.5278
Be ×4 at 0.3957 0.6930 0.7484
O ×4 at 0.9869 0.0176 0.7507
O ×4 at 0.2247 0.6409 0.7487
O ×4 at 0.2719 0.1688 0.7482
O ×4 at 0.0700 0.3095 0.0594
O ×4 at 0.5751 0.1934 0.4404
Volume 114.0 Å³ per formula unit, formation energy -726 kcal/mol

CaBe3Mn2Si3O12
Space group P2_1/c (No. 14), 84 atoms in the conventional cell
Cell: a = 8.058 Å, b = 7.569 Å, c = 16.148 Å, β = 119.95 °
Ca ×4 at 0.5022 0.9985 0.7512
Mn ×4 at 0.8316 0.0377 0.5904
Mn ×4 at 0.1662 0.9600 0.9280
Be ×4 at 0.8447 0.6624 0.2644
Be ×4 at 0.4709 0.8369 0.9083
Be ×4 at 0.8183 0.3382 0.9213
Si ×4 at 0.8467 0.2725 0.2666
Si ×4 at 0.8134 0.7739 0.4234
Si ×4 at 0.4669 0.2706 0.4070
O ×4 at 0.2980 0.3667 0.5453
O ×4 at 0.8921 0.4671 0.3157
O ×4 at 0.7703 0.9690 0.4493
O ×4 at 0.3725 0.4668 0.3861
O ×4 at 0.2920 0.3690 0.8507
O ×4 at 0.4074 0.7377 0.9778
O ×4 at 0.0870 0.8701 0.6472
O ×4 at 0.3828 0.7585 0.3059
O ×4 at 0.7299 0.7614 0.3090
O ×4 at 0.6118 0.2584 0.3644
O ×4 at 0.0502 0.7521 0.2977
O ×4 at 0.0434 0.7374 0.4781
Volume 213.4 Å³ per formula unit, formation energy -1480 kcal/mol

CaBe2MnSi5O17
Space group P2_1/c (No. 14), 104 atoms in the conventional cell
Cell: a = 4.647 Å, b = 8.434 Å, c = 31.593 Å, β = 98.39 °
Ca ×4 at 0.0603 0.7614 0.5851
Mn ×2 at 0.0000 0.5000 0.5000
Mn ×2 at 0.0000 0.5000 0.0000
Be ×4 at 0.6103 0.4998 0.5577
Be ×4 at 0.5062 0.4998 0.9433
Si ×4 at 0.4981 0.7533 0.4981
Si ×4 at 0.3509 0.0821 0.7290
Si ×4 at 0.8926 0.9242 0.7704
Si ×4 at 0.0984 0.6312 0.3657
Si ×4 at 0.3780 0.3640 0.1339
O ×4 at 0.2762 0.6458 0.4672
O ×4 at 0.3049 0.3615 0.0291
O ×4 at 0.7303 0.6501 0.5303
O ×4 at 0.7080 0.3527 0.9728
O ×4 at 0.3106 0.5634 0.7525
O ×4 at 0.8067 0.4419 0.7485
O ×4 at 0.7576 0.7471 0.2575
O ×4 at 0.8667 0.7385 0.3866
O ×4 at 0.3340 0.7573 0.3532
O ×4 at 0.9366 0.5525 0.3214
O ×4 at 0.2916 0.4388 0.1779
O ×4 at 0.2254 0.4846 0.3953
O ×4 at 0.4157 0.5136 0.1034
O ×4 at 0.2523 0.5271 0.5472
O ×4 at 0.1804 0.4776 0.9517
O ×4 at 0.5851 0.7306 0.6667
O ×4 at 0.1843 0.2909 0.8364
Volume 306.2 Å³ per formula unit, formation energy -1633 kcal/mol

CaBe2N2
Space group I4/mcm (No. 140), 20 atoms in the conventional cell
Cell: a = 5.534 Å, c = 6.813 Å
Ca ×4 at 0.5000 0.5000 0.7500
Be ×8 at 0.1259 0.6259 0.0000
N ×8 at 0.8304 0.6696 0.0000
Volume 52.2 Å³ per formula unit, formation energy -144 kcal/mol

CaBeNd2O5
Space group Pna2_1 (No. 33), 36 atoms in the conventional cell
Cell: a = 9.378 Å, b = 6.430 Å, c = 7.126 Å
Ca ×4 at 0.6762 0.5798 0.9806
Nd ×4 at 0.5240 0.0975 0.7463
Nd ×4 at 0.1714 0.9263 0.5274
Be ×4 at 0.3962 0.6931 0.7484
O ×4 at 0.2736 0.1679 0.7479
O ×4 at 0.9886 0.0205 0.7504
O ×4 at 0.2224 0.6405 0.7489
O ×4 at 0.0705 0.3130 0.0571
O ×4 at 0.5729 0.1932 0.4431
Volume 107.4 Å³ per formula unit, formation energy -730 kcal/mol

CaBe3O4
Space group P-62c (No. 190), 16 atoms in the conventional cell
Cell: a = 4.533 Å, c = 8.702 Å
Ca ×2 at 0.3333 0.6667 0.7500
Be ×4 at 0.3333 0.6667 0.0706
Be ×2 at 0.0000 0.0000 0.5000
O ×6 at 0.0000 0.6644 0.5000
O ×2 at 0.3333 0.6667 0.2500
Volume 77.4 Å³ per formula unit, formation energy -573 kcal/mol

* * *

# Crystal structure (±0.03 eV/atom)

CaBeO3
Space group R-3m (No. 166), 15 atoms in the conventional cell
Cell: a = 4.789 Å, c = 6.897 Å
Ca ×3; neighbours 12 O at 2.39–2.68 Å
Be ×3; neighbours 6 O at 1.80 Å
O ×9; neighbours 2 Be at 1.80 Å, 4 Ca at 2.39–2.68 Å
Volume 45.6 Å³ per formula unit, formation energy -1.995 eV/atom